Crystal structures (calculated, from a machine-learned potential, ±0.03 eV per atom)

### CoPO4
Space group P2_1/c (No. 14), 48 atoms in the conventional cell
Cell: a = 8.567 Å, b = 5.533 Å, c = 16.372 Å, β = 90.06 °
Co ×4; neighbours 4 O at 1.83–1.85 Å
Co ×4; neighbours 4 O at 1.83–1.85 Å
P ×4; neighbours 4 O at 1.53 Å
P ×4; neighbours 4 O at 1.53 Å
O ×4; neighbours 1 P at 1.54 Å, 1 Co at 1.85 Å
O ×4; neighbours 1 P at 1.53 Å, 1 Co at 1.85 Å
O ×4; neighbours 1 P at 1.53 Å, 1 Co at 1.84 Å
O ×4; neighbours 1 P at 1.53 Å, 1 Co at 1.83 Å
O ×4; neighbours 1 P at 1.53 Å, 1 Co at 1.84 Å
O ×4; neighbours 1 P at 1.53 Å, 1 Co at 1.83 Å
O ×4; neighbours 1 P at 1.53 Å, 1 Co at 1.84 Å
O ×4; neighbours 1 P at 1.53 Å, 1 Co at 1.85 Å
Volume 97.0 Å³ per formula unit, formation energy -11.15 eV per formula unit

### Co2P2O7
Space group P2_1/c (No. 14), 22 atoms in the conventional cell
Cell: a = 4.466 Å, b = 9.922 Å, c = 5.283 Å, β = 97.33 °
Co ×4; neighbours 6 O at 2.04–2.25 Å
P ×4; neighbours 4 O at 1.52–1.56 Å
O ×2; neighbours 2 P at 1.56 Å
O ×4; neighbours 1 P at 1.52 Å, 2 Co at 2.04–2.25 Å
O ×4; neighbours 1 P at 1.52 Å, 2 Co at 2.06–2.16 Å
O ×4; neighbours 1 P at 1.52 Å, 2 Co at 2.06–2.13 Å
Volume 116.1 Å³ per formula unit, formation energy -23.81 eV per formula unit

### Co3P4O14
Space group P-1 (No. 2), 21 atoms in the conventional cell
Cell: a = 5.533 Å, b = 6.785 Å, c = 7.207 Å, α = 99.69 °, β = 91.90 °, γ = 109.62 °
Co ×1; neighbours 6 O at 1.98–2.48 Å
Co ×2; neighbours 5 O at 1.83–2.11 Å
P ×2; neighbours 4 O at 1.48–1.59 Å
P ×2; neighbours 4 O at 1.48–1.60 Å
O ×2; neighbours 1 P at 1.48 Å, 1 Co at 1.98 Å
O ×2; neighbours 1 P at 1.56 Å, 2 Co at 1.90–2.48 Å
O ×2; neighbours 2 P at 1.59 Å
O ×2; neighbours 1 P at 1.56 Å, 2 Co at 1.94–2.11 Å
O ×2; neighbours 1 P at 1.53 Å, 1 Co at 1.83 Å
O ×2; neighbours 1 P at 1.50 Å, 1 Co at 1.91 Å
O ×2; neighbours 1 P at 1.48 Å, 1 Co at 2.09 Å
Volume 250.0 Å³ per formula unit, formation energy -41.86 eV per formula unit

### CoPO4
Space group Pnma (No. 62), 24 atoms in the conventional cell
Cell: a = 8.578 Å, b = 6.443 Å, c = 4.660 Å
Co ×4; neighbours 6 O at 1.83–2.16 Å
P ×4; neighbours 4 O at 1.53–1.55 Å
O ×4; neighbours 1 P at 1.54 Å, 2 Co at 2.16 Å
O ×8; neighbours 1 P at 1.53 Å, 1 Co at 1.83 Å
O ×4; neighbours 1 P at 1.55 Å, 2 Co at 2.06 Å
Volume 64.4 Å³ per formula unit, formation energy -11.59 eV per formula unit

Crystal structures (±0.03 eV/atom)

Co3P4O16
Space group P2_1 (No. 4), 46 atoms in the conventional cell
Cell: a = 7.361 Å, b = 7.317 Å, c = 10.042 Å, β = 91.48 °
Co ×2 at 0.7608 0.4895 0.3751; neighbours 6 O at 1.82–2.05 Å
Co ×2 at 0.3147 0.3866 0.6718; neighbours 5 O at 1.78–2.08 Å
Co ×2 at 0.7583 0.4977 0.8601; neighbours 6 O at 1.87–2.21 Å
P ×2 at 0.0735 0.7877 0.3695; neighbours 4 O at 1.53–1.55 Å
P ×2 at 0.4263 0.1828 0.8821; neighbours 4 O at 1.50–1.56 Å
P ×2 at 0.4276 0.2234 0.3876; neighbours 4 O at 1.50–1.58 Å
P ×2 at 0.9249 0.2978 0.1353; neighbours 4 O at 1.51–1.57 Å
O ×2 at 0.0698 0.4519 0.1222; neighbours 1 P at 1.56 Å
O ×2 at 0.9938 0.5970 0.3995; neighbours 1 P at 1.55 Å, 1 Co at 1.90 Å
O ×2 at 0.0012 0.1086 0.1163; neighbours 1 P at 1.51 Å, 1 Co at 1.96 Å
O ×2 at 0.9206 0.9310 0.3609; neighbours 1 P at 1.54 Å, 1 Co at 1.78 Å
O ×2 at 0.4244 0.5812 0.6042; neighbours 1 P at 1.51 Å, 1 Co at 1.78 Å
O ×2 at 0.5144 0.4119 0.3619; neighbours 1 P at 1.55 Å, 1 Co at 1.90 Å
O ×2 at 0.7863 0.3554 0.0306; neighbours 1 P at 1.51 Å, 1 Co at 2.01 Å
O ×2 at 0.8289 0.2920 0.7632; neighbours 1 P at 1.53 Å, 1 Co at 1.87 Å
O ×2 at 0.8449 0.2988 0.2788; neighbours 1 P at 1.57 Å, 1 Co at 1.82 Å
O ×2 at 0.5131 0.8726 0.1674; neighbours 1 P at 1.54 Å, 2 Co at 2.03–2.21 Å
O ×2 at 0.5750 0.0340 0.8845; neighbours 1 P at 1.54 Å
O ×2 at 0.7185 0.6789 0.7149; neighbours 1 P at 1.50 Å, 1 Co at 1.99 Å
O ×2 at 0.2715 0.1454 0.7762; neighbours 1 P at 1.56 Å, 2 Co at 1.91–2.08 Å
O ×2 at 0.6299 0.6763 0.9755; neighbours 1 P at 1.50 Å, 1 Co at 2.00 Å
O ×2 at 0.2174 0.8466 0.4729; neighbours 1 P at 1.53 Å, 1 Co at 1.85 Å
O ×2 at 0.6584 0.7132 0.4697; neighbours 1 P at 1.58 Å, 2 Co at 1.92–2.05 Å
Volume 270.3 Å³ per formula unit, formation energy −1.629 eV/atom

CoPO4
Space group R3 (No. 146), 108 atoms in the conventional cell
Cell: a = 13.675 Å, c = 9.103 Å
Co ×9 at 0.7983 0.0103 0.2542; neighbours 4 O at 1.82–1.86 Å
Co ×9 at 0.2002 0.9916 0.7536; neighbours 4 O at 1.82–1.85 Å
P ×9 at 0.0075 0.2090 0.4156; neighbours 4 O at 1.53 Å
P ×9 at 0.1319 0.6715 0.5830; neighbours 4 O at 1.52–1.54 Å
O ×9 at 0.0828 0.2043 0.2951; neighbours 1 P at 1.53 Å, 1 Co at 1.82 Å
O ×9 at 0.2253 0.1134 0.3968; neighbours 1 P at 1.53 Å, 1 Co at 1.84 Å
O ×9 at 0.0061 0.3205 0.4069; neighbours 1 P at 1.54 Å, 1 Co at 1.84 Å
O ×9 at 0.6138 0.1356 0.3980; neighbours 1 P at 1.53 Å, 1 Co at 1.86 Å
O ×9 at 0.1469 0.9469 0.5659; neighbours 1 P at 1.53 Å, 1 Co at 1.84 Å
O ×9 at 0.6493 0.9834 0.5784; neighbours 1 P at 1.54 Å, 1 Co at 1.84 Å
O ×9 at 0.2053 0.1269 0.7920; neighbours 1 P at 1.52 Å, 1 Co at 1.85 Å
O ×9 at 0.7729 0.5556 0.2311; neighbours 1 P at 1.54 Å, 1 Co at 1.82 Å
Volume 81.9 Å³ per formula unit, formation energy −1.878 eV/atom
Same arrangement of atoms: NiPO4, FePO4

CoP2O7
Space group P-1 (No. 2), 20 atoms in the conventional cell
Cell: a = 6.137 Å, b = 6.561 Å, c = 6.733 Å, α = 88.45 °, β = 67.08 °, γ = 85.20 °
Co ×2 at 0.1011 0.6428 0.7870; neighbours 6 O at 1.85–2.13 Å
P ×2 at 0.3425 0.3935 0.3432; neighbours 4 O at 1.50–1.60 Å
P ×2 at 0.2130 0.1467 0.7476; neighbours 4 O at 1.49–1.56 Å
O ×2 at 0.3979 0.6107 0.8072; neighbours 1 P at 1.52 Å, 1 Co at 1.87 Å
O ×2 at 0.5868 0.9173 0.1694; neighbours 1 P at 1.56 Å
O ×2 at 0.8981 0.0492 0.2360; neighbours 1 P at 1.49 Å, 1 Co at 2.02 Å
O ×2 at 0.3298 0.2073 0.5047; neighbours 2 P at 1.56–1.60 Å
O ×2 at 0.1993 0.3402 0.2160; neighbours 1 P at 1.51 Å, 1 Co at 1.85 Å
O ×2 at 0.0599 0.3315 0.8715; neighbours 1 P at 1.52 Å, 2 Co at 2.11 Å
O ×2 at 0.2510 0.5876 0.4727; neighbours 1 P at 1.50 Å, 1 Co at 1.98 Å
Volume 124.4 Å³ per formula unit, formation energy −1.821 eV/atom